Relaxed crystal structures (calculated, ±3 kJ/mol per atom)

### Rb3NaRe2O9
Space group C2/c (No. 15), 60 atoms in the conventional cell
Cell: a = 6.108 Å, b = 10.565 Å, c = 14.305 Å, β = 91.78 °
Rb ×8 at 0.5057 0.8335 0.1082; neighbours 12 O at 2.91–3.37 Å
Rb ×4 at 0.5000 0.4990 0.2500; neighbours 12 O at 2.96–3.09 Å
Na ×4 at 0.0000 0.0000 0.0000; neighbours 6 O at 2.34–2.37 Å
Re ×8 at 0.5132 0.8336 0.6481; neighbours 6 O at 1.76–2.17 Å
O ×4 at 0.5000 0.0345 0.2500; neighbours 2 Re at 2.02 Å, 4 Rb at 2.94–3.08 Å
O ×8 at 0.7014 0.2348 0.2451; neighbours 2 Re at 1.91–2.17 Å, 4 Rb at 2.91–3.09 Å
O ×8 at 0.4880 0.6850 0.5920; neighbours 1 Re at 1.77 Å, 1 Na at 2.36 Å, 4 Rb at 2.97–3.27 Å
O ×8 at 0.7197 0.9077 0.5852; neighbours 1 Re at 1.76 Å, 1 Na at 2.34 Å, 4 Rb at 3.03–3.15 Å
O ×8 at 0.2762 0.9070 0.5983; neighbours 1 Re at 1.77 Å, 1 Na at 2.37 Å, 4 Rb at 2.96–3.37 Å
Volume 230.7 Å³ per formula unit, formation energy -2825 kJ/mol

### Rb2Na2SiO4
Space group Pbca (No. 61), 72 atoms in the conventional cell
Cell: a = 9.748 Å, b = 10.838 Å, c = 11.058 Å
Rb ×8 at 0.1407 0.1502 0.1352; neighbours 7 O at 2.75–3.36 Å
Rb ×8 at 0.7975 0.9375 0.5356; neighbours 7 O at 2.84–3.50 Å
Na ×8 at 0.5329 0.7482 0.4065; neighbours 4 O at 2.29–2.36 Å
Na ×8 at 0.4083 0.9510 0.2458; neighbours 5 O at 2.33–2.60 Å
Si ×8 at 0.6577 0.8043 0.1825; neighbours 4 O at 1.64 Å
O ×8 at 0.3414 0.1058 0.6967; neighbours 1 Si at 1.65 Å, 3 Na at 2.30–2.60 Å, 4 Rb at 2.86–3.50 Å
O ×8 at 0.3788 0.1623 0.2738; neighbours 1 Si at 1.65 Å, 2 Na at 2.33–2.36 Å, 3 Rb at 2.75–2.93 Å
O ×8 at 0.9613 0.1475 0.5883; neighbours 1 Si at 1.64 Å, 2 Na at 2.29–2.41 Å, 3 Rb at 2.84–2.87 Å
O ×8 at 0.6898 0.3100 0.1196; neighbours 1 Si at 1.64 Å, 2 Na at 2.29–2.34 Å, 4 Rb at 2.84–3.25 Å
Volume 146.0 Å³ per formula unit, formation energy -2027 kJ/mol

### RbNaSi2O5
Space group P2_1/c (No. 14), 36 atoms in the conventional cell
Cell: a = 4.845 Å, b = 13.530 Å, c = 7.699 Å, β = 91.01 °
Rb ×4 at 0.2772 0.8032 0.7170; neighbours 12 O at 2.88–3.74 Å
Na ×4 at 0.2295 0.0923 0.5354; neighbours 6 O at 2.26–2.86 Å
Si ×4 at 0.3006 0.5455 0.7120; neighbours 4 O at 1.57–1.64 Å
Si ×4 at 0.7957 0.6307 0.5199; neighbours 4 O at 1.56–1.65 Å
O ×4 at 0.6244 0.9301 0.1680; neighbours 2 Si at 1.64 Å, 1 Na at 2.40 Å, 2 Rb at 3.60–3.74 Å
O ×4 at 0.7568 0.0675 0.5916; neighbours 1 Si at 1.57 Å, 3 Na at 2.36–2.61 Å, 2 Rb at 2.95–3.52 Å
O ×4 at 0.8782 0.1116 0.9278; neighbours 2 Si at 1.64 Å, 2 Rb at 2.92–3.07 Å
O ×4 at 0.7473 0.5721 0.3334; neighbours 2 Si at 1.64 Å, 1 Na at 2.86 Å, 2 Rb at 2.96–3.21 Å
O ×4 at 0.7278 0.7431 0.5017; neighbours 1 Si at 1.56 Å, 1 Na at 2.26 Å, 4 Rb at 2.88–3.53 Å
Volume 126.2 Å³ per formula unit, formation energy -2500 kJ/mol

### RbNa3SnO4
Space group I4_1/a (No. 88), 144 atoms in the conventional cell, origin choice 2
Cell: a = 12.711 Å, c = 14.991 Å
Rb ×16 at 0.2289 0.9871 0.0859; neighbours 7 O at 2.95–3.45 Å
Na ×16 at 0.4693 0.5897 0.5641; neighbours 4 O at 2.28–2.37 Å
Na ×16 at 0.4966 0.1134 0.6795; neighbours 5 O at 2.25–2.99 Å
Na ×16 at 0.8415 0.2713 0.6932; neighbours 4 O at 2.20–2.47 Å
Sn ×16 at 0.1765 0.7128 0.0545; neighbours 4 O at 1.95 Å
O ×16 at 0.1507 0.7898 0.1653; neighbours 1 Sn at 1.96 Å, 4 Na at 2.25–2.99 Å, 1 Rb at 2.95 Å
O ×16 at 0.9459 0.9249 0.8006; neighbours 1 Sn at 1.96 Å, 3 Na at 2.29–2.50 Å, 2 Rb at 3.01–3.17 Å
O ×16 at 0.3359 0.1599 0.2015; neighbours 1 Sn at 1.95 Å, 3 Na at 2.28–2.37 Å, 2 Rb at 2.96–3.11 Å
O ×16 at 0.0807 0.5741 0.3146; neighbours 1 Sn at 1.96 Å, 3 Na at 2.20–2.34 Å, 2 Rb at 2.95–3.45 Å
Volume 151.4 Å³ per formula unit, formation energy -1562 kJ/mol

### RbNaTiO3
Space group C2/c (No. 15), 24 atoms in the conventional cell
Cell: a = 5.857 Å, b = 10.921 Å, c = 5.526 Å, β = 94.12 °
Rb ×4 at 0.5000 0.2327 0.7500; neighbours 12 O at 2.83–3.63 Å
Na ×4 at 0.0000 0.4248 0.7500; neighbours 5 O at 2.31–2.33 Å
Ti ×4 at 0.5000 0.4485 0.2500; neighbours 5 O at 1.75–1.99 Å
O ×8 at 0.7147 0.4862 0.9974; neighbours 2 Ti at 1.93–1.99 Å, 2 Na at 2.31–2.33 Å, 4 Rb at 3.18–3.63 Å
O ×4 at 0.5000 0.2881 0.2500; neighbours 1 Ti at 1.75 Å, 1 Na at 2.32 Å, 4 Rb at 2.83–2.94 Å
Volume 88.1 Å³ per formula unit, formation energy -1549 kJ/mol

### Rb3NaTiO4
Space group P2_1/c (No. 14), 36 atoms in the conventional cell
Cell: a = 10.664 Å, b = 6.367 Å, c = 10.815 Å, β = 112.65 °
Rb ×4 at 0.0358 0.6574 0.6682; neighbours 8 O at 2.82–3.58 Å
Rb ×4 at 0.3181 0.1225 0.3921; neighbours 6 O at 2.78–3.34 Å
Rb ×4 at 0.5404 0.3796 0.6878; neighbours 5 O at 2.78–3.05 Å
Na ×4 at 0.8723 0.6124 0.8920; neighbours 4 O at 2.30–2.39 Å
Ti ×4 at 0.7583 0.3622 0.5152; neighbours 4 O at 1.82–1.84 Å
O ×4 at 0.2094 0.9774 0.8212; neighbours 1 Ti at 1.82 Å, 1 Na at 2.30 Å, 4 Rb at 2.78–2.90 Å
O ×4 at 0.5886 0.2521 0.9537; neighbours 1 Ti at 1.82 Å, 5 Rb at 2.81–2.89 Å
O ×4 at 0.8881 0.1574 0.5410; neighbours 1 Ti at 1.84 Å, 2 Na at 2.32–2.39 Å, 5 Rb at 2.93–3.58 Å
O ×4 at 0.2332 0.4285 0.5984; neighbours 1 Ti at 1.84 Å, 1 Na at 2.33 Å, 5 Rb at 2.89–3.34 Å
Volume 169.4 Å³ per formula unit, formation energy -1983 kJ/mol

### Rb7NaZn2O6
Space group P-1 (No. 2), 32 atoms in the conventional cell
Cell: a = 7.073 Å, b = 9.317 Å, c = 11.151 Å, α = 105.80 °, β = 91.59 °, γ = 109.45 °
Rb ×2 at 0.9505 0.6660 0.5969; neighbours 5 O at 2.79–3.38 Å
Rb ×2 at 0.5635 0.3398 0.0215; neighbours 5 O at 2.75–3.24 Å
Rb ×2 at 0.0222 0.5116 0.1892; neighbours 5 O at 2.65–3.26 Å
Rb ×2 at 0.4830 0.4842 0.6878; neighbours 5 O at 2.71–3.21 Å
Rb ×2 at 0.0226 0.8643 0.3692; neighbours 5 O at 2.77–3.10 Å
Rb ×2 at 0.2197 0.9396 0.9086; neighbours 5 O at 2.69–3.70 Å
Rb ×2 at 0.4905 0.1231 0.6850; neighbours 6 O at 2.82–3.55 Å
Na ×2 at 0.3027 0.1128 0.2161; neighbours 4 O at 2.35–2.50 Å
Zn ×2 at 0.5821 0.2552 0.4372; neighbours 3 O at 1.89–1.91 Å
Zn ×2 at 0.0865 0.2469 0.9430; neighbours 3 O at 1.90–1.92 Å
O ×2 at 0.1944 0.8259 0.1185; neighbours 1 Zn at 1.91 Å, 1 Na at 2.43 Å, 5 Rb at 2.81–3.10 Å
O ×2 at 0.2257 0.6643 0.4177; neighbours 1 Zn at 1.89 Å, 6 Rb at 2.65–2.95 Å
O ×2 at 0.1782 0.2541 0.1088; neighbours 1 Zn at 1.92 Å, 1 Na at 2.35 Å, 6 Rb at 2.76–3.38 Å
O ×2 at 0.3002 0.1731 0.4481; neighbours 1 Zn at 1.90 Å, 1 Na at 2.50 Å, 6 Rb at 2.77–3.55 Å
O ×2 at 0.7207 0.6832 0.1629; neighbours 1 Zn at 1.90 Å, 7 Rb at 2.71–3.70 Å
O ×2 at 0.6562 0.2518 0.2731; neighbours 1 Zn at 1.91 Å, 1 Na at 2.37 Å, 6 Rb at 2.69–3.46 Å
Volume 330.5 Å³ per formula unit, formation energy -2208 kJ/mol

### NaReO3
Space group Pm-3m (No. 221), 5 atoms in the conventional cell
Cell: a = 3.834 Å
Na ×1 at 0.0000 0.0000 0.0000; neighbours 12 O at 2.71 Å
Re ×1 at 0.5000 0.5000 0.5000; neighbours 6 O at 1.92 Å
O ×3 at 0.5000 0.5000 0.0000; neighbours 2 Re at 1.92 Å, 4 Na at 2.71 Å
Volume 56.4 Å³ per formula unit, formation energy -858 kJ/mol